Relaxed crystal structures (calculated, machine-learned potential, ±1.2 kcal/mol per atom)

### Hf2MnIr
Space group Fm-3m (No. 225), 16 atoms in the conventional cell
Cell: a = 6.396 Å
Hf ×8; neighbours 4 Ir at 2.77 Å, 4 Mn at 2.77 Å, 6 Hf at 3.20 Å
Mn ×4; neighbours 8 Hf at 2.77 Å, 6 Ir at 3.20 Å
Ir ×4; neighbours 8 Hf at 2.77 Å, 6 Mn at 3.20 Å
Volume 65.4 Å³ per formula unit, formation energy -59 kcal/mol

### HfMnIr2
Space group P4/mmm (No. 123), 4 atoms in the conventional cell
Cell: a = 4.193 Å, c = 3.517 Å
Hf ×1; neighbours 8 Ir at 2.74 Å, 4 Mn at 2.96 Å, 6 Hf at 3.52–4.19 Å
Mn ×1; neighbours 8 Ir at 2.74 Å, 4 Hf at 2.96 Å, 2 Mn at 3.52 Å
Ir ×2; neighbours 4 Hf at 2.74 Å, 4 Mn at 2.74 Å, 6 Ir at 2.96–3.52 Å
Volume 61.8 Å³ per formula unit, formation energy -68 kcal/mol

### Hf2IrNi
Space group Amm2 (No. 38), 8 atoms in the conventional cell
Cell: a = 3.082 Å, b = 6.441 Å, c = 6.693 Å
Hf ×4; neighbours 4 Ni at 2.68–2.91 Å, 4 Ir at 2.75–2.83 Å, 8 Hf at 3.08–4.36 Å
Ni ×2; neighbours 8 Hf at 2.68–2.91 Å, 3 Ir at 2.96–3.24 Å, 2 Ni at 3.08 Å
Ir ×2; neighbours 8 Hf at 2.75–2.83 Å, 3 Ni at 2.96–3.24 Å, 2 Ir at 3.08 Å
Volume 66.4 Å³ per formula unit, formation energy -64 kcal/mol

### Hf2OsIr
Space group I4/mmm (No. 139), 8 atoms in the conventional cell
Cell: a = 4.470 Å, c = 6.808 Å
Hf ×4; neighbours 4 Os at 2.81 Å, 4 Ir at 2.81 Å, 6 Hf at 3.16–3.40 Å
Ir ×2; neighbours 8 Hf at 2.81 Å, 6 Os at 3.16–3.40 Å
Os ×2; neighbours 8 Hf at 2.81 Å, 6 Ir at 3.16–3.40 Å
Volume 68.0 Å³ per formula unit, formation energy -73 kcal/mol

### Hf2IrPd
Space group Fm-3m (No. 225), 16 atoms in the conventional cell
Cell: a = 6.534 Å
Hf ×8; neighbours 4 Pd at 2.83 Å, 4 Ir at 2.83 Å, 6 Hf at 3.27 Å
Ir ×4; neighbours 8 Hf at 2.83 Å, 6 Pd at 3.27 Å
Pd ×4; neighbours 8 Hf at 2.83 Å, 6 Ir at 3.27 Å
Volume 69.7 Å³ per formula unit, formation energy -77 kcal/mol

### Hf2ReIr
Space group Fm-3m (No. 225), 16 atoms in the conventional cell
Cell: a = 6.489 Å
Hf ×8; neighbours 4 Re at 2.81 Å, 4 Ir at 2.81 Å, 6 Hf at 3.24 Å
Re ×4; neighbours 8 Hf at 2.81 Å, 6 Ir at 3.24 Å
Ir ×4; neighbours 8 Hf at 2.81 Å, 6 Re at 3.24 Å
Volume 68.3 Å³ per formula unit, formation energy -69 kcal/mol